Crystal structures (computed, machine-learned potential, ±0.05 eV/atom)

### YbCuAs2
Space group P2_1/m (No. 11), 8 atoms in the conventional cell
Cell: a = 3.867 Å, b = 3.845 Å, c = 9.676 Å, β = 90.78 °
Yb ×2 at 0.7397 0.2500 0.7389; neighbours 8 As at 2.89–3.03 Å, 4 Cu at 3.17 Å, 4 Yb at 3.85–3.87 Å
Cu ×2 at 0.2500 0.2500 0.0000; neighbours 4 As at 2.49 Å, 4 Cu at 2.73 Å, 4 Yb at 3.17 Å
As ×2 at 0.2185 0.2500 0.5024; neighbours 2 As at 2.56 Å, 4 Yb at 2.96–3.03 Å
As ×2 at 0.2440 0.7500 0.8371; neighbours 4 Cu at 2.49 Å, 4 Yb at 2.89 Å
Volume 71.9 Å³ per formula unit, formation energy -0.775 eV/atom

### YbCuZnAs2
Space group P3m1 (No. 156), 5 atoms in the conventional cell
Cell: a = 4.060 Å, c = 6.658 Å
Yb ×1 at 0.0000 0.0000 0.9874; neighbours 6 As at 2.82–2.91 Å, 3 Cu at 3.31 Å, 3 Zn at 3.51 Å, 6 Yb at 4.06 Å
Zn ×1 at 0.6667 0.3333 0.3796; neighbours 4 As at 2.47–2.51 Å, 3 Cu at 2.90 Å, 3 Yb at 3.51 Å
Cu ×1 at 0.3333 0.6667 0.6356; neighbours 4 As at 2.47–2.59 Å, 3 Zn at 2.90 Å, 3 Yb at 3.31 Å
As ×1 at 0.3333 0.6667 0.2462; neighbours 3 Zn at 2.51 Å, 1 Cu at 2.59 Å, 3 Yb at 2.91 Å
As ×1 at 0.6667 0.3333 0.7512; neighbours 3 Cu at 2.47 Å, 1 Zn at 2.47 Å, 3 Yb at 2.82 Å
Volume 95.0 Å³ per formula unit, formation energy -0.693 eV/atom

### Dy3As
Space group I4/mmm (No. 139), 8 atoms in the conventional cell
Cell: a = 4.382 Å, c = 10.269 Å
Dy ×4 at 0.0000 0.5000 0.2500; neighbours 12 Dy at 3.10–4.38 Å, 4 As at 3.38 Å
Dy ×2 at 0.5000 0.5000 0.0000; neighbours 4 As at 3.10 Å, 12 Dy at 3.38–4.38 Å
As ×2 at 0.5000 0.5000 0.5000; neighbours 12 Dy at 3.10–3.38 Å
Volume 98.6 Å³ per formula unit, formation energy -0.511 eV/atom

### DyAs
Space group Fm-3m (No. 225), 8 atoms in the conventional cell
Cell: a = 5.780 Å
Dy ×4 at 0.0000 0.0000 0.5000; neighbours 6 As at 2.89 Å, 12 Dy at 4.09 Å
As ×4 at 0.0000 0.5000 0.5000; neighbours 6 Dy at 2.89 Å
Volume 48.3 Å³ per formula unit, formation energy -1.746 eV/atom

### DyAs
Space group Pm-3m (No. 221), 2 atoms in the conventional cell
Cell: a = 3.527 Å
Dy ×1 at 0.0000 0.0000 0.0000; neighbours 8 As at 3.05 Å, 6 Dy at 3.53 Å
As ×1 at 0.5000 0.5000 0.5000; neighbours 8 Dy at 3.05 Å
Volume 43.9 Å³ per formula unit, formation energy -1.251 eV/atom

### K3DyAs2S8
Space group C2/c (No. 15), 56 atoms in the conventional cell
Cell: a = 10.268 Å, b = 18.569 Å, c = 8.748 Å, β = 116.82 °
K ×4 at 0.0000 0.2637 0.7500; neighbours 8 S at 3.21–3.39 Å
K ×4 at 0.5000 0.0000 0.5000; neighbours 8 S at 3.11–3.73 Å
K ×4 at 0.5000 0.4940 0.2500; neighbours 8 S at 3.16–3.47 Å
Dy ×4 at 0.0000 0.2433 0.2500; neighbours 8 S at 2.76–3.05 Å
As ×8 at 0.2814 0.3767 0.3981; neighbours 4 S at 2.12–2.17 Å
S ×8 at 0.3002 0.1735 0.4384; neighbours 1 As at 2.17 Å, 2 Dy at 3.00–3.05 Å, 2 K at 3.37–3.73 Å
S ×8 at 0.9860 0.1445 0.4778; neighbours 1 As at 2.17 Å, 1 Dy at 2.76 Å, 3 K at 3.21–3.47 Å
S ×8 at 0.2467 0.4898 0.3734; neighbours 1 As at 2.12 Å, 4 K at 3.11–3.24 Å
S ×8 at 0.8183 0.3227 0.3476; neighbours 1 As at 2.17 Å, 1 Dy at 2.80 Å, 3 K at 3.34–3.72 Å
Volume 372.1 Å³ per formula unit, formation energy -1.091 eV/atom

### DyNi4As2
Space group P4_2/mnm (No. 136), 14 atoms in the conventional cell
Cell: a = 7.216 Å, c = 3.734 Å
Dy ×2 at 0.5000 0.5000 0.0000; neighbours 6 As at 2.88–2.90 Å, 12 Ni at 3.18 Å, 2 Dy at 3.73 Å
Ni ×8 at 0.1548 0.5878 0.5000; neighbours 3 As at 2.38 Å, 6 Ni at 2.57–2.63 Å, 3 Dy at 3.18 Å
As ×4 at 0.2820 0.2820 0.5000; neighbours 6 Ni at 2.38 Å, 3 Dy at 2.88–2.90 Å
Volume 97.2 Å³ per formula unit, formation energy -0.726 eV/atom

### DyNiAs
Space group P6_3/mmc (No. 194), 12 atoms in the conventional cell
Cell: a = 4.045 Å, c = 15.093 Å
Dy ×2 at 0.0000 0.0000 0.7500; neighbours 6 Ni at 2.94 Å, 6 As at 3.04 Å, 8 Dy at 3.77–4.04 Å
Dy ×2 at 0.0000 0.0000 0.5000; neighbours 6 As at 2.96 Å, 6 Ni at 3.07 Å, 8 Dy at 3.77–4.04 Å
Ni ×4 at 0.6667 0.3333 0.6321; neighbours 3 As at 2.34 Å, 6 Dy at 2.94–3.07 Å
As ×4 at 0.6667 0.3333 0.1210; neighbours 3 Ni at 2.34 Å, 6 Dy at 2.96–3.04 Å
Volume 53.5 Å³ per formula unit, formation energy -1.197 eV/atom